# Crystal structure (computed, ±0.07 eV/atom)

### NpRh3
Space group Pm-3m (No. 221), 4 atoms in the conventional cell
Cell: a = 3.985 Å
Np ×1 at 0.0000 0.0000 0.0000; neighbours 12 Rh at 2.82 Å, 6 Np at 3.98 Å
Rh ×3 at 0.5000 0.0000 0.5000; neighbours 8 Rh at 2.82 Å, 4 Np at 2.82 Å
Volume 63.3 Å³ per formula unit, formation energy -0.530 eV/atom
Same arrangement of atoms: TmGa3, ScAl3, VZn3, BaBi3